Crystal structures (computed, ±5 kJ/mol per atom)

MgNiCr2Fe3P6O24
Space group R3 (No. 146), 111 atoms in the conventional cell
Cell: a = 8.504 Å, c = 20.451 Å
Mg ×3 at 0.3333 0.6667 0.4171; neighbours 6 O at 2.02 Å
Cr ×3 at 0.3333 0.6667 0.6721; neighbours 6 O at 2.03–2.05 Å
Cr ×3 at 0.3333 0.6667 0.1617; neighbours 6 O at 2.02–2.06 Å
Fe ×3 at 0.3333 0.6667 0.8163; neighbours 6 O at 1.89–2.10 Å
Fe ×3 at 0.3333 0.6667 0.0175; neighbours 6 O at 1.89–2.11 Å
Fe ×3 at 0.3333 0.6667 0.2944; neighbours 6 O at 2.02–2.09 Å
Ni ×3 at 0.3333 0.6667 0.5386; neighbours 6 O at 2.00–2.07 Å
P ×9 at 0.9683 0.6346 0.0838; neighbours 4 O at 1.52–1.55 Å
P ×9 at 0.9968 0.2945 0.2501; neighbours 4 O at 1.51–1.56 Å
O ×9 at 0.1182 0.4891 0.9760; neighbours 1 P at 1.51 Å, 1 Fe at 1.89 Å
O ×9 at 0.9941 0.8272 0.0748; neighbours 1 P at 1.55 Å, 1 Cr at 2.03 Å, 1 Fe at 2.10 Å
O ×9 at 0.8583 0.5242 0.1423; neighbours 1 P at 1.52 Å, 1 Mg at 2.02 Å, 1 Ni at 2.07 Å
O ×9 at 0.1614 0.6620 0.0925; neighbours 1 P at 1.55 Å, 1 Cr at 2.02 Å, 1 Fe at 2.11 Å
O ×9 at 0.2885 0.8383 0.8584; neighbours 1 P at 1.51 Å, 1 Fe at 1.89 Å
O ×9 at 0.8366 0.3231 0.2702; neighbours 1 P at 1.55 Å, 1 Ni at 2.00 Å, 1 Cr at 2.05 Å
O ×9 at 0.1595 0.4819 0.2294; neighbours 1 P at 1.56 Å, 1 Fe at 2.02 Å, 1 Cr at 2.06 Å
O ×9 at 0.1415 0.6683 0.3581; neighbours 1 P at 1.52 Å, 1 Mg at 2.03 Å, 1 Fe at 2.09 Å
Volume 427.0 Å³ per formula unit, formation energy -8049 kJ/mol

GdLuAl4
Space group F-43m (No. 216), 24 atoms in the conventional cell
Cell: a = 7.798 Å
Gd ×4 at 0.0000 0.0000 0.0000; neighbours 12 Al at 3.23 Å, 4 Lu at 3.38 Å
Lu ×4 at 0.7500 0.7500 0.2500; neighbours 12 Al at 3.23 Å, 4 Gd at 3.38 Å
Al ×16 at 0.6248 0.1248 0.1248; neighbours 6 Al at 2.75 Å, 3 Lu at 3.23 Å, 3 Gd at 3.23 Å
Volume 118.5 Å³ per formula unit, formation energy -314 kJ/mol
Same arrangement of atoms: YbNi4Cd, UCo4Sn, DyPt4In, Be4CuIn

NiLa2HfO6
Space group Fm-3m (No. 225), 40 atoms in the conventional cell
Cell: a = 7.981 Å
La ×8 at 0.2500 0.7500 0.2500; neighbours 12 O at 2.82 Å
Hf ×4 at 0.0000 0.5000 0.5000; neighbours 6 O at 2.02 Å
Ni ×4 at 0.5000 0.0000 0.0000; neighbours 6 O at 1.97 Å
O ×24 at 0.0000 0.0000 0.2526; neighbours 1 Ni at 1.97 Å, 1 Hf at 2.02 Å, 4 La at 2.82 Å
Volume 127.1 Å³ per formula unit, formation energy -3059 kJ/mol
Same arrangement of atoms: K2NaYI6, Ba2SmWO6, K2AgTaI6, Rb2LiSbF6